# Crystal structure (computed, ±0.7 kcal/mol per atom)

PrB7IO15
Space group P2_1/c (No. 14), 96 atoms in the conventional cell
Cell: a = 7.809 Å, b = 16.646 Å, c = 12.521 Å, β = 128.30 °
Pr ×4; neighbours 9 O at 2.23–2.67 Å
B ×4; neighbours 3 O at 1.36 Å
B ×4; neighbours 4 O at 1.41–1.51 Å
B ×4; neighbours 4 O at 1.42–1.49 Å
B ×4; neighbours 4 O at 1.40–1.50 Å
B ×4; neighbours 3 O at 1.36 Å
B ×4; neighbours 3 O at 1.34–1.38 Å
B ×4; neighbours 3 O at 1.36 Å
I ×4; neighbours 1 O at 2.02 Å
O ×4; neighbours 2 B at 1.36–1.42 Å
O ×4; neighbours 2 B at 1.37–1.46 Å, 1 Pr at 2.54 Å
O ×4; neighbours 2 B at 1.37–1.46 Å, 1 Pr at 2.54 Å
O ×4; neighbours 3 B at 1.49 Å
O ×4; neighbours 2 B at 1.36–1.46 Å, 1 Pr at 2.59 Å
O ×4; neighbours 2 B at 1.34–1.36 Å
O ×4; neighbours 2 B at 1.36–1.40 Å
O ×4; neighbours 2 B at 1.36–1.41 Å
O ×4; neighbours 2 B at 1.36–1.49 Å, 1 Pr at 2.55 Å
O ×4; neighbours 1 O at 1.50 Å, 1 I at 2.02 Å, 1 Pr at 2.67 Å
O ×4; neighbours 2 B at 1.36–1.47 Å, 1 Pr at 2.55 Å
O ×4; neighbours 1 O at 1.42 Å, 1 Pr at 2.23 Å
O ×4; neighbours 2 B at 1.36–1.49 Å, 1 Pr at 2.59 Å
O ×4; neighbours 2 O at 1.42–1.50 Å, 1 Pr at 2.41 Å
O ×4; neighbours 1 B at 1.38 Å
Volume 319.3 Å³ per formula unit, formation energy -1244 kcal/mol

* * *

# Crystal structure (±0.03 eV per atom)

Na7Ti13O26
Space group P-1 (No. 2), 46 atoms in the conventional cell
Cell: a = 5.130 Å, b = 10.631 Å, c = 11.160 Å, α = 65.72 °, β = 86.09 °, γ = 81.11 °
Na ×2 at 0.4209 0.8094 0.8459; neighbours 6 O at 2.34–2.44 Å
Na ×2 at 0.6903 0.8861 0.3068; neighbours 6 O at 2.33–2.57 Å
Na ×2 at 0.2686 0.4200 0.5380; neighbours 6 O at 2.34–2.42 Å
Na ×1 at 0.5000 0.5000 0.0000; neighbours 6 O at 2.35–2.43 Å
Ti ×2 at 0.8120 0.7626 0.6279; neighbours 6 O at 1.92–2.11 Å, 1 Ti at 2.80 Å
Ti ×2 at 0.5661 0.6901 0.1591; neighbours 6 O at 1.96–2.07 Å, 1 Ti at 2.79 Å
Ti ×2 at 0.0342 0.8414 0.0747; neighbours 6 O at 1.95–2.08 Å, 1 Ti at 2.82 Å
Ti ×2 at 0.2730 0.9198 0.5231; neighbours 6 O at 1.90–2.06 Å
Ti ×1 at 0.5000 0.0000 0.0000; neighbours 6 O at 1.94–1.98 Å
Ti ×2 at 0.6780 0.3841 0.3105; neighbours 6 O at 1.92–2.09 Å, 1 Ti at 2.80 Å
Ti ×2 at 0.8764 0.4487 0.7736; neighbours 6 O at 1.97–2.12 Å, 2 Ti at 2.79–2.82 Å
O ×2 at 0.1445 0.7881 0.6954; neighbours 3 Ti at 1.94–2.01 Å, 1 Na at 2.37 Å
O ×2 at 0.2738 0.6767 0.0573; neighbours 3 Ti at 2.00–2.05 Å, 2 Na at 2.34 Å
O ×2 at 0.4917 0.7569 0.5229; neighbours 3 Ti at 1.91–2.11 Å, 2 Na at 2.39–2.47 Å
O ×2 at 0.8882 0.7054 0.2474; neighbours 3 Ti at 1.97–2.05 Å, 2 Na at 2.35–2.37 Å
O ×2 at 0.1989 0.9863 0.9123; neighbours 3 Ti at 1.94–2.08 Å, 2 Na at 2.34–2.40 Å
O ×2 at 0.9462 0.9094 0.4593; neighbours 3 Ti at 1.90–2.06 Å, 1 Na at 2.33 Å
O ×2 at 0.5673 0.9433 0.6246; neighbours 3 Ti at 1.93–2.11 Å, 2 Na at 2.42 Å
O ×2 at 0.3556 0.8601 0.1602; neighbours 3 Ti at 1.96–2.03 Å, 1 Na at 2.57 Å
O ×2 at 0.7184 0.8344 0.9915; neighbours 3 Ti at 1.95–2.07 Å, 1 Na at 2.42 Å
O ×2 at 0.2092 0.4769 0.8499; neighbours 3 Ti at 1.92–2.07 Å, 1 Na at 2.43 Å
O ×2 at 0.5636 0.4544 0.6731; neighbours 3 Ti at 2.00–2.02 Å, 2 Na at 2.36 Å
O ×2 at 0.3487 0.3698 0.2220; neighbours 3 Ti at 1.92–2.11 Å, 2 Na at 2.43 Å
O ×2 at 0.9700 0.4023 0.3982; neighbours 3 Ti at 1.92–2.12 Å, 2 Na at 2.34–2.42 Å
Volume 548.2 Å³ per formula unit, formation energy -134.75 eV per formula unit